## Relaxed crystal structure (computed, machine-learned potential, ±0.03 eV/atom)

### Ba2CoCu2NdO7
Space group Pmmm (No. 47), 13 atoms in the conventional cell
Cell: a = 3.861 Å, b = 3.908 Å, c = 11.613 Å
Ba ×2; neighbours 10 O at 2.77–2.92 Å
Nd ×1; neighbours 8 O at 2.44–2.46 Å
Co ×1; neighbours 4 O at 1.78–1.95 Å
Cu ×2; neighbours 5 O at 1.94–2.34 Å
O ×2; neighbours 2 Cu at 1.94 Å, 2 Nd at 2.46 Å, 2 Ba at 2.92 Å
O ×2; neighbours 1 Co at 1.78 Å, 1 Cu at 2.34 Å, 4 Ba at 2.77 Å
O ×2; neighbours 2 Cu at 1.96 Å, 2 Nd at 2.44 Å, 2 Ba at 2.91 Å
O ×1; neighbours 2 Co at 1.95 Å, 4 Ba at 2.88 Å
Volume 175.2 Å³ per formula unit, formation energy -2.176 eV/atom